Polymorphs of AlVW2O8 (calculated, from a machine-learned potential, ±7 meV/atom)

A) P2/c, 121.6 Å³ per formula unit, relative energy 0 meV/atom
   Al: 6 O at 1.85–1.93 Å
   V: 6 O at 1.95–2.03 Å
   W: 6 O at 1.85–2.12 Å, 1 W at 2.67 Å
   O: 1 W at 1.85 Å, 1 Al at 1.93 Å, 1 V at 2.03 Å
   O: 2 W at 1.92–2.12 Å, 1 V at 2.03 Å
   O: 1 Al at 1.90 Å, 1 V at 1.95 Å, 1 W at 1.98 Å
   O: 1 Al at 1.85 Å, 2 W at 1.94–2.04 Å

B) P-1, 123.4 Å³ per formula unit, relative energy 165 meV/atom
   Al: 6 O at 1.79–2.01 Å
   V: 6 O at 1.88–2.16 Å
   W: 6 O at 1.82–2.14 Å, 1 W at 2.70 Å
   O: 1 Al at 1.79 Å, 1 W at 1.82 Å
   O: 1 W at 1.86 Å, 1 Al at 2.01 Å, 1 V at 2.06 Å
   O: 1 V at 1.88 Å, 2 W at 2.01 Å
   O: 1 Al at 1.99 Å, 2 W at 2.05–2.14 Å, 1 V at 2.16 Å

Polymorphs of AlW2SbO8 (±8 kJ/mol)

1) P-1, 125.0 Å³ per formula unit, energy above the lowest 0.0 kJ/mol
   Al: 6 O at 1.85–2.02 Å
   Sb: 6 O at 1.95–1.99 Å
   W: 6 O at 1.97–2.14 Å, 1 W at 2.40–2.46 Å
   O: 0 to 1 Sb at 1.95–1.99 Å, 0 to 1 Al at 1.85–2.02 Å, 1 to 2 W at 1.97–2.14 Å

2) P1, 138.7 Å³ per formula unit, energy above the lowest 132.1 kJ/mol
   Al: 4 O at 1.79–1.81 Å
   Sb: 4 O at 2.03–2.24 Å
   W: 6 to 7 O at 1.80–2.19 Å
   O: 1 to 2 W at 1.80–2.19 Å, 0 to 1 Al at 1.79–1.81 Å, 0 to 1 Sb at 2.03–2.24 Å

3) P1, 145.7 Å³ per formula unit, energy above the lowest 156.3 kJ/mol
   Al: 5 O at 1.77–1.92 Å
   Sb: 4 O at 1.99–2.36 Å
   W: 6 to 7 O at 1.79–2.20 Å
   O: 0 to 1 Al at 1.77–1.92 Å, 1 to 2 W at 1.79–2.20 Å, 0 to 1 Sb at 1.99–2.36 Å

Polymorphs of AlW2TeO8

A) P-1, 180.1 Å³ per formula unit, energy above the lowest 0.0 kJ/mol
   Al: 6 O at 1.89 Å
   Te: 2 O at 2.21 Å
   W: 6 O at 1.75–2.32 Å
   O: 1 W at 1.77 Å, 1 Al at 1.90 Å
   O: 1 W at 1.75 Å, 1 Te at 2.21 Å
   O: 1 Al at 1.89 Å, 2 W at 1.90–2.32 Å
   O: 1 Al at 1.89 Å, 2 W at 1.91–2.12 Å

B) P2/c, 131.1 Å³ per formula unit, energy above the lowest 89.0 kJ/mol
   Al: 6 O at 1.87–2.04 Å
   Te: 6 O at 1.98–2.26 Å
   W: 6 O at 1.90–2.09 Å, 1 W at 2.55 Å
   O: 1 W at 1.97 Å, 1 Al at 2.04 Å, 1 Te at 2.12 Å
   O: 2 W at 1.90–2.06 Å, 1 Te at 2.26 Å
   O: 1 Al at 1.89 Å, 1 Te at 1.98 Å, 1 W at 2.09 Å
   O: 1 Al at 1.87 Å, 2 W at 2.01 Å

Polymorphs of AlW3O8 (±1.9 kcal/mol)

A) P1, 139.9 Å³ per formula unit, energy above the lowest 50.9 kcal/mol
   Al: 4 O at 1.73–1.83 Å
   W: 6 O at 1.83–2.21 Å, 0 to 1 W at 2.50 Å
   O: 0 to 1 Al at 1.73–1.83 Å, 1 to 3 W at 1.83–2.21 Å
B) P1, 123.7 Å³ per formula unit, energy above the lowest 0.0 kcal/mol
   Al: 6 O at 1.85–2.01 Å
   W: 6 O at 1.91–2.14 Å, 0 to 1 W at 2.43–2.50 Å
   O: 0 to 1 Al at 1.85–2.01 Å, 2 to 3 W at 1.91–2.14 Å